## Crystal structures of K3Ho (computed, from a machine-learned potential, ±3 kJ/mol)

A) P6_3/mmc, 251.3 Å³ per formula unit, energy above the lowest 0.0 kJ/mol; a = 8.910 Å, c = 7.310 Å
   K (0.339, 0.170, 0.750): 8 K at 4.38–4.53 Å, 4 Ho at 4.44 Å
   Ho (0.667, 0.333, 0.250): 12 K at 4.44 Å

B) Fm-3m, 249.0 Å³ per formula unit, energy above the lowest 1.9 kJ/mol; a = 9.986 Å
   K (0.250, 0.750, 0.250): 10 K at 4.32–4.99 Å, 4 Ho at 4.32 Å
   K (0.000, 0.500, 0.500): 8 K at 4.32 Å
   Ho (0.500, 0.000, 0.000): 8 K at 4.32 Å


## Crystal structures of K3In

A) I4/mmm, 184.0 Å³ per formula unit, relative energy 0.0 kJ/mol
   K: 4 In at 4.00 Å, 8 K at 4.00–4.07 Å
   K: 8 K at 4.00 Å, 4 In at 4.07 Å
   In: 12 K at 4.00–4.07 Å
B) Fm-3m, 183.6 Å³ per formula unit, relative energy 2.3 kJ/mol
   K: 10 K at 3.91–4.51 Å, 4 In at 3.91 Å
   K: 8 K at 3.91 Å
   In: 8 K at 3.91 Å
C) Pm-3m, 187.6 Å³ per formula unit, relative energy 4.8 kJ/mol
   K: 8 K at 4.05 Å, 4 In at 4.05 Å
   In: 12 K at 4.05 Å


## Crystal structures of K3InI6O18 (±18 kJ/mol)

1) P-1, 457.6 Å³ per formula unit, relative energy 0.0 kJ/mol; a = 6.877 Å, b = 7.002 Å, c = 10.566 Å, α = 98.1 °, β = 108.8 °, γ = 102.6 °
   K: 8 O at 2.65–3.08 Å
   In: 6 O at 2.13–2.20 Å
   I: 3 O at 1.78–1.85 Å
   O: 1 I at 1.78–1.85 Å, 0 to 3 K at 2.65–3.08 Å, 0 to 1 In at 2.13–2.20 Å

2) Fdd2, 452.9 Å³ per formula unit, relative energy 7.9 kJ/mol; a = 8.234 Å, b = 39.352 Å, c = 11.182 Å
   K: 8 O at 2.64–3.17 Å
   In: 6 O at 2.11–2.18 Å
   I: 3 O at 1.80–1.86 Å
   O: 1 I at 1.80–1.86 Å, 0 to 1 In at 2.11–2.18 Å, 0 to 2 K at 2.64–3.17 Å


## Crystal structures of K3InP2O8 (±2 kcal/mol)

a) P1, 211.8 Å³ per formula unit, relative energy 0.0 kcal/mol; a = 9.547 Å, b = 9.629 Å, c = 9.777 Å, α = 91.0 °, β = 90.4 °, γ = 109.5 °
   K: 6 to 10 O at 2.55–3.55 Å
   In: 6 O at 2.08–2.26 Å
   P: 4 O at 1.50–1.57 Å
   O: 1 P at 1.50–1.57 Å, 0 to 1 In at 2.08–2.26 Å, 2 to 5 K at 2.55–3.55 Å

b) C2/c, 211.6 Å³ per formula unit, relative energy 0.0 kcal/mol; a = 15.636 Å, b = 11.204 Å, c = 9.668 Å, β = 91.4 °
   K: 7 to 10 O at 2.57–3.51 Å
   In: 6 O at 2.08–2.24 Å
   P: 4 O at 1.50–1.56 Å
   O: 1 P at 1.50–1.56 Å, 0 to 1 In at 2.08–2.24 Å, 1 to 5 K at 2.57–3.51 Å